Polymorphs of Li2Mn3VO8 (calculated, from a machine-learned potential, ±2 kcal/mol)

A) P2_12_12_1, 140.8 Å³ per formula unit, relative energy 0.0 kcal/mol
   Li: 4 O at 1.92–2.01 Å
   Mn: 6 O at 1.86–2.25 Å
   V: 6 O at 1.71–2.05 Å
   O: 2 to 3 Mn at 1.86–2.25 Å, 1 Li at 1.92–2.01 Å, 0 to 1 V at 1.71–2.05 Å

B) Cmc2_1, 135.8 Å³ per formula unit, relative energy 5.8 kcal/mol
   Li: 4 O at 1.76–1.99 Å
   Mn: 6 O at 1.88–2.20 Å, 1 to 2 Mn at 2.81 Å
   V: 6 O at 1.76–2.09 Å
   O: 1 Li at 1.76–1.99 Å, 2 to 3 Mn at 1.88–2.20 Å, 0 to 1 V at 1.76–2.09 Å

C) P2_1, 140.7 Å³ per formula unit, relative energy 1.0 kcal/mol
   Li: 4 O at 1.91–1.99 Å
   Mn: 6 O at 1.85–2.23 Å
   V: 6 O at 1.71–2.09 Å
   O: 2 to 3 Mn at 1.85–2.23 Å, 1 Li at 1.91–1.99 Å, 0 to 1 V at 1.71–2.09 Å

D) C2/m, 138.2 Å³ per formula unit, relative energy 3.0 kcal/mol
   Li: 4 O at 1.94–2.00 Å
   Mn: 6 O at 1.90–2.17 Å
   V: 6 O at 1.96–2.03 Å
   O: 2 to 3 Mn at 1.90–2.17 Å, 1 Li at 1.94–2.00 Å, 0 to 1 V at 1.96–2.03 Å